## Crystal structure (calculated, machine-learned potential, ±0.03 eV per atom)

### LiZn2V2Si2O10
Space group P1 (No. 1), 17 atoms in the conventional cell
Cell: a = 5.166 Å, b = 5.468 Å, c = 7.278 Å, α = 107.45 °, β = 105.51 °, γ = 101.54 °
Li ×1 at 0.2488 0.6338 0.0970; neighbours 4 O at 1.77–2.05 Å
V ×1 at 0.5021 0.9897 0.4916; neighbours 6 O at 1.91–2.10 Å
V ×1 at 0.4795 0.0068 0.9774; neighbours 6 O at 1.72–2.10 Å
Zn ×1 at 0.1916 0.3290 0.6883; neighbours 4 O at 1.93–2.02 Å
Zn ×1 at 0.7880 0.6584 0.2948; neighbours 4 O at 1.96–2.09 Å
Si ×1 at 0.7995 0.6486 0.7494; neighbours 4 O at 1.61–1.66 Å
Si ×1 at 0.1633 0.3169 0.2476; neighbours 4 O at 1.59–1.67 Å
O ×1 at 0.5368 0.6484 0.8366; neighbours 1 Si at 1.64 Å, 1 Zn at 2.00 Å, 1 V at 2.04 Å
O ×1 at 0.7607 0.7805 0.5765; neighbours 1 Si at 1.62 Å, 1 Zn at 2.01 Å, 1 V at 2.02 Å
O ×1 at 0.4142 0.3391 0.1473; neighbours 1 Si at 1.65 Å, 1 V at 2.02 Å, 1 Li at 2.05 Å, 1 Zn at 2.09 Å
O ×1 at 0.2178 0.1807 0.4145; neighbours 1 Si at 1.60 Å, 1 Zn at 1.97 Å, 1 V at 2.02 Å
O ×1 at 0.1741 0.6375 0.3507; neighbours 1 Si at 1.67 Å, 1 Zn at 1.96 Å, 1 Li at 1.98 Å, 1 V at 2.05 Å
O ×1 at 0.8630 0.2035 0.0682; neighbours 1 Si at 1.59 Å, 1 V at 1.88 Å
O ×1 at 0.8087 0.3371 0.6485; neighbours 1 Si at 1.66 Å, 1 Zn at 1.93 Å, 1 V at 1.99 Å
O ×1 at 0.0986 0.7918 0.9345; neighbours 1 Si at 1.61 Å, 1 Li at 1.77 Å, 1 V at 1.97 Å
O ×1 at 0.5803 0.9127 0.2415; neighbours 1 Li at 1.84 Å, 2 V at 1.91–2.10 Å, 1 Zn at 1.98 Å
O ×1 at 0.3803 0.0588 0.7507; neighbours 2 V at 1.72–2.10 Å, 1 Zn at 2.02 Å
Volume 180.0 Å³ per formula unit, formation energy -42.88 eV per formula unit